## Ternary oxides from Rb2O and oxides of the pnictogens (calculated, machine-learned potential, ±1.5 kcal/mol)

element,reaction,energy per formula unit of product (kcal/mol)
As,As2O3 + Rb2O = 2 RbAsO2,-42
Sb,Sb2O3 + Rb2O = 2 RbSbO2,-33
Bi,Bi2O3 + Rb2O = 2 RbBiO2,-26

---

## Ternary oxides from Rb2O and oxides of the lanthanides

- La: reaction La2O3 + Rb2O → 2 RbLaO2, reaction energy per formula unit formed −12 kcal/mol
- Pr: reaction Pr2O3 + Rb2O → 2 RbPrO2, reaction energy per formula unit formed −14 kcal/mol
- Nd: reaction Nd2O3 + Rb2O → 2 RbNdO2, reaction energy per formula unit formed −14 kcal/mol
- Sm: reaction Sm2O3 + Rb2O → 2 RbSmO2, reaction energy per formula unit formed −14 kcal/mol
- Eu: reaction Eu2O3 + Rb2O → 2 RbEuO2, reaction energy per formula unit formed −13 kcal/mol
- Gd: reaction Gd2O3 + Rb2O → 2 RbGdO2, reaction energy per formula unit formed −14 kcal/mol
- Dy: reaction Dy2O3 + Rb2O → 2 RbDyO2, reaction energy per formula unit formed −15 kcal/mol
- Ho: reaction Ho2O3 + Rb2O → 2 RbHoO2, reaction energy per formula unit formed −15 kcal/mol
- Er: reaction Er2O3 + Rb2O → 2 RbErO2, reaction energy per formula unit formed −15 kcal/mol
- Tm: reaction Tm2O3 + Rb2O → 2 RbTmO2, reaction energy per formula unit formed −15 kcal/mol
- Yb: reaction Yb2O3 + Rb2O → 2 RbYbO2, reaction energy per formula unit formed −14 kcal/mol
- Lu: reaction Lu2O3 + Rb2O → 2 RbLuO2, reaction energy per formula unit formed −14 kcal/mol

---

## Ternary oxides from Rb2O and oxides of the 3d metals

element  reaction                 reaction energy per formula unit formed (kcal/mol)  change in volume (%)
Sc       Sc2O3 + Rb2O ⟶ 2 RbScO2  -13                                                 -14.0
Cr       Cr2O3 + Rb2O ⟶ 2 RbCrO2  -12                                                 -16.9
Fe       Fe2O3 + Rb2O ⟶ 2 RbFeO2  -27                                                 5.9

---

## Ternary oxides from Rb2O and oxides of group 3 (±6 kJ/mol)

Sc: reaction Sc2O3 + Rb2O → 2 RbScO2; reaction energy per formula unit formed -54 kJ/mol; change in volume -14.0 %. Y: reaction Y2O3 + Rb2O → 2 RbYO2; reaction energy per formula unit formed -58 kJ/mol; change in volume -9.7 %. La: reaction La2O3 + Rb2O → 2 RbLaO2; reaction energy per formula unit formed -50 kJ/mol; change in volume -0.4 %.